# Relaxed crystal structures (computed, ±0.05 eV/atom)

### H3NSO4
Space group P2_1/c (No. 14), 36 atoms in the conventional cell
Cell: a = 4.920 Å, b = 10.571 Å, c = 8.003 Å, β = 127.89 °
H ×4 at 0.4706 0.4062 0.8219; neighbours 1 N at 1.03 Å
H ×4 at 0.8553 0.3624 0.8803; neighbours 1 N at 1.03 Å
H ×4 at 0.5466 0.2522 0.8035; neighbours 1 N at 1.04 Å
S ×4 at 0.0752 0.4102 0.2687; neighbours 4 O at 1.43–1.66 Å
N ×4 at 0.6562 0.3365 0.8837; neighbours 3 H at 1.03 Å, 1 O at 1.41 Å
O ×4 at 0.9111 0.5327 0.2013; neighbours 1 S at 1.44 Å
O ×4 at 0.1401 0.3563 0.4536; neighbours 1 S at 1.43 Å
O ×4 at 0.7787 0.3088 0.0918; neighbours 1 N at 1.41 Å, 1 S at 1.66 Å
O ×4 at 0.3473 0.3993 0.2490; neighbours 1 S at 1.45 Å
Volume 82.1 Å³ per formula unit, formation energy -0.891 eV/atom

---

### H11N3S2O7
Space group Pna2_1 (No. 33), 92 atoms in the conventional cell
Cell: a = 9.702 Å, b = 12.993 Å, c = 6.095 Å
H ×4 at 0.5564 0.3496 0.7300; neighbours 1 N at 1.03 Å
H ×4 at 0.5124 0.9747 0.7013; neighbours 1 N at 1.03 Å
H ×4 at 0.5632 0.6193 0.0390; neighbours 1 N at 1.04 Å
H ×4 at 0.5609 0.3246 0.2138; neighbours 1 N at 1.03 Å
H ×4 at 0.5883 0.5913 0.3107; neighbours 1 N at 1.04 Å
H ×4 at 0.5872 0.0881 0.6591; neighbours 1 N at 1.02 Å
H ×4 at 0.6478 0.2113 0.2077; neighbours 1 N at 1.04 Å
H ×4 at 0.6629 0.0050 0.8303; neighbours 1 N at 1.03 Å
H ×4 at 0.6633 0.9825 0.5621; neighbours 1 N at 1.03 Å
H ×4 at 0.7083 0.3102 0.3544; neighbours 1 N at 1.02 Å
H ×4 at 0.7128 0.3151 0.0835; neighbours 1 N at 1.02 Å
S ×4 at 0.6294 0.7645 0.2247; neighbours 3 O at 1.43 Å, 1 N at 1.76 Å
S ×4 at 0.7015 0.5362 0.7049; neighbours 4 O at 1.47 Å
N ×4 at 0.5475 0.6443 0.1998; neighbours 3 H at 1.03–1.04 Å, 1 S at 1.76 Å
N ×4 at 0.6059 0.0121 0.6895; neighbours 4 H at 1.02 Å
N ×4 at 0.6567 0.2906 0.2150; neighbours 4 H at 1.02–1.04 Å
O ×4 at 0.5775 0.8202 0.0381; neighbours 1 S at 1.44 Å
O ×4 at 0.5837 0.8004 0.4349; neighbours 1 S at 1.43 Å
O ×4 at 0.6076 0.6210 0.7634; neighbours 1 S at 1.47 Å
O ×4 at 0.6558 0.0763 0.1981; neighbours 1 S at 1.48 Å
O ×4 at 0.6644 0.4955 0.4861; neighbours 1 S at 1.48 Å
O ×4 at 0.6920 0.4543 0.8710; neighbours 1 S at 1.47 Å
O ×4 at 0.7273 0.2354 0.7098; neighbours 1 S at 1.44 Å
Volume 192.1 Å³ per formula unit, formation energy -0.934 eV/atom

---

### H16N6SO10
Space group P2_1/c (No. 14), 132 atoms in the conventional cell
Cell: a = 9.879 Å, b = 11.119 Å, c = 10.448 Å, β = 104.26 °
H ×4 at 0.9889 0.4196 0.6209; neighbours 1 N at 1.03 Å
H ×4 at 0.1513 0.4073 0.7093; neighbours 1 N at 1.02 Å
H ×4 at 0.1173 0.4033 0.5443; neighbours 1 N at 1.03 Å
H ×4 at 0.0742 0.2861 0.6294; neighbours 1 N at 1.02 Å
H ×4 at 0.6610 0.2930 0.5041; neighbours 1 N at 1.02 Å
H ×4 at 0.6702 0.3697 0.3709; neighbours 1 N at 1.02 Å
H ×4 at 0.6865 0.4407 0.5134; neighbours 1 N at 1.03 Å
H ×4 at 0.5285 0.3823 0.4303; neighbours 1 N at 1.03 Å
H ×4 at 0.3203 0.3344 0.9650; neighbours 1 N at 1.02 Å
H ×4 at 0.4069 0.4460 0.0599; neighbours 1 N at 1.02 Å
H ×4 at 0.4394 0.3016 0.1057; neighbours 1 N at 1.03 Å
H ×4 at 0.2863 0.3659 0.1081; neighbours 1 N at 1.03 Å
H ×4 at 0.8170 0.1693 0.2968; neighbours 1 N at 1.02 Å
H ×4 at 0.8677 0.1492 0.4592; neighbours 1 N at 1.03 Å
H ×4 at 0.8988 0.0413 0.3575; neighbours 1 N at 1.03 Å
H ×4 at 0.9857 0.1747 0.3711; neighbours 1 N at 1.03 Å
S ×4 at 0.2007 0.3687 0.3265; neighbours 4 O at 1.46–1.49 Å
N ×4 at 0.0826 0.3777 0.6253; neighbours 4 H at 1.02 Å
N ×4 at 0.6352 0.3722 0.4551; neighbours 4 H at 1.02 Å
N ×4 at 0.3646 0.3619 0.0591; neighbours 4 H at 1.02 Å
N ×4 at 0.8929 0.1327 0.3711; neighbours 4 H at 1.02 Å
N ×4 at 0.8348 0.1152 0.6812; neighbours 3 O at 1.24–1.26 Å
N ×4 at 0.5138 0.3635 0.7740; neighbours 3 O at 1.24–1.26 Å
O ×4 at 0.1366 0.3799 0.1828; neighbours 1 S at 1.48 Å
O ×4 at 0.1497 0.2587 0.3771; neighbours 1 S at 1.47 Å
O ×4 at 0.1608 0.4749 0.3955; neighbours 1 S at 1.49 Å
O ×4 at 0.3529 0.3647 0.3485; neighbours 1 S at 1.46 Å
O ×4 at 0.8349 0.2116 0.6175; neighbours 1 N at 1.26 Å
O ×4 at 0.8346 0.0167 0.6247; neighbours 1 N at 1.24 Å
O ×4 at 0.8363 0.1197 0.8008; neighbours 1 N at 1.25 Å
O ×4 at 0.5687 0.3882 0.8928; neighbours 1 N at 1.26 Å
O ×4 at 0.5782 0.2938 0.7138; neighbours 1 N at 1.26 Å
O ×4 at 0.3991 0.4060 0.7165; neighbours 1 N at 1.24 Å
Volume 278.1 Å³ per formula unit, formation energy -0.692 eV/atom

---

### H13N3S2O8
Space group P2/c (No. 13), 104 atoms in the conventional cell
Cell: a = 10.033 Å, b = 5.777 Å, c = 16.592 Å, β = 114.05 °
H ×4 at 0.7755 0.3000 0.7561; neighbours 1 O at 1.02 Å
H ×4 at 0.3651 0.4276 0.5179; neighbours 1 N at 1.02 Å
H ×4 at 0.3542 0.3670 0.4177; neighbours 1 N at 1.03 Å
H ×4 at 0.3091 0.6355 0.4385; neighbours 1 N at 1.03 Å
H ×4 at 0.2008 0.4116 0.4338; neighbours 1 N at 1.03 Å
H ×4 at 0.8633 0.0709 0.9390; neighbours 1 N at 1.03 Å
H ×4 at 0.8077 0.9701 0.0151; neighbours 1 N at 1.02 Å
H ×4 at 0.7800 0.8138 0.9259; neighbours 1 N at 1.03 Å
H ×4 at 0.6842 0.0598 0.9180; neighbours 1 N at 1.03 Å
H ×4 at 0.4183 0.5755 0.2082; neighbours 1 N at 1.02 Å
H ×4 at 0.5359 0.3707 0.2122; neighbours 1 N at 1.03 Å
H ×4 at 0.9692 0.8672 0.7899; neighbours 1 N at 1.03 Å
H ×4 at 0.9141 0.0679 0.7094; neighbours 1 N at 1.02 Å
S ×4 at 0.9105 0.4708 0.8722; neighbours 4 O at 1.45–1.56 Å
S ×4 at 0.3929 0.9570 0.3542; neighbours 4 O at 1.47 Å
N ×4 at 0.3074 0.4617 0.4523; neighbours 4 H at 1.02 Å
N ×4 at 0.7839 0.9795 0.9493; neighbours 4 H at 1.02 Å
N ×2 at 0.5000 0.4738 0.2500; neighbours 4 H at 1.02 Å
N ×2 at 0.0000 0.9698 0.7500; neighbours 4 H at 1.02 Å
O ×4 at 0.8401 0.4433 0.7695; neighbours 1 H at 1.02 Å, 1 S at 1.56 Å
O ×4 at 0.9907 0.2594 0.9083; neighbours 1 S at 1.45 Å
O ×4 at 0.0032 0.6737 0.8872; neighbours 1 S at 1.45 Å
O ×4 at 0.7905 0.5053 0.8990; neighbours 1 S at 1.46 Å
O ×4 at 0.3168 0.9214 0.2575; neighbours 1 S at 1.48 Å
O ×4 at 0.2852 0.9231 0.3933; neighbours 1 S at 1.48 Å
O ×4 at 0.5118 0.7874 0.3914; neighbours 1 S at 1.47 Å
O ×4 at 0.4523 0.1938 0.3724; neighbours 1 S at 1.47 Å
Volume 219.5 Å³ per formula unit, formation energy -0.977 eV/atom